# Relaxed crystal structures (calculated, ±0.03 eV per atom)

### Li7Mn5O12
Space group P-1 (No. 2), 48 atoms in the conventional cell
Cell: a = 4.988 Å, b = 8.792 Å, c = 9.894 Å, α = 103.54 °, β = 101.07 °, γ = 91.38 °
Li ×1 at 0.5000 0.5000 0.0000; neighbours 6 O at 1.96–2.36 Å
Li ×1 at 0.0000 0.0000 0.5000; neighbours 6 O at 2.02–2.13 Å
Li ×2 at 0.2517 0.2492 0.7468; neighbours 6 O at 2.07–2.14 Å
Li ×2 at 0.2552 0.2494 0.2464; neighbours 6 O at 2.02–2.16 Å
Li ×2 at 0.5076 0.1683 0.0027; neighbours 6 O at 1.99–2.16 Å
Li ×2 at 0.0021 0.6554 0.4998; neighbours 6 O at 1.98–2.41 Å
Li ×2 at 0.7360 0.4109 0.2466; neighbours 6 O at 2.04–2.33 Å
Li ×2 at 0.2386 0.9111 0.7541; neighbours 6 O at 2.02–2.34 Å
Mn ×1 at 0.5000 0.5000 0.5000; neighbours 6 O at 1.90–1.95 Å, 2 Mn at 2.80 Å
Mn ×1 at 0.0000 0.0000 0.0000; neighbours 6 O at 1.91–1.93 Å, 2 Mn at 2.82 Å
Mn ×2 at 0.9862 0.6704 0.0006; neighbours 6 O at 1.86–2.22 Å
Mn ×2 at 0.5023 0.1688 0.4981; neighbours 6 O at 1.90–2.19 Å
Mn ×2 at 0.2482 0.9232 0.2537; neighbours 6 O at 1.88–1.99 Å, 1 Mn at 2.82 Å
Mn ×2 at 0.7524 0.4245 0.7512; neighbours 6 O at 1.90–2.25 Å, 1 Mn at 2.80 Å
O ×2 at 0.8585 0.1955 0.6230; neighbours 3 Mn at 1.92–2.25 Å, 3 Li at 2.08–2.17 Å
O ×2 at 0.3399 0.7209 0.1393; neighbours 3 Mn at 1.96–1.99 Å, 3 Li at 2.11–2.36 Å
O ×2 at 0.1089 0.4513 0.8716; neighbours 3 Mn at 1.92–2.22 Å, 3 Li at 2.09–2.14 Å
O ×2 at 0.6005 0.9465 0.3701; neighbours 3 Mn at 1.88–2.19 Å, 3 Li at 2.07–2.18 Å
O ×2 at 0.3628 0.3720 0.1128; neighbours 2 Mn at 1.86–2.14 Å, 4 Li at 1.96–2.09 Å
O ×2 at 0.8442 0.8911 0.6298; neighbours 2 Mn at 1.89–1.92 Å, 4 Li at 2.02–2.41 Å
O ×2 at 0.1058 0.1057 0.8686; neighbours 3 Mn at 1.91–2.20 Å, 3 Li at 2.02–2.16 Å
O ×2 at 0.6069 0.6113 0.3739; neighbours 3 Mn at 1.90–2.19 Å, 3 Li at 2.09 Å
O ×2 at 0.3510 0.0302 0.1250; neighbours 2 Mn at 1.89–1.91 Å, 4 Li at 2.12–2.15 Å
O ×2 at 0.8506 0.5366 0.6235; neighbours 2 Mn at 1.90 Å, 4 Li at 2.02–2.19 Å
O ×2 at 0.1049 0.8057 0.8941; neighbours 2 Mn at 1.91 Å, 4 Li at 1.99–2.33 Å
O ×2 at 0.6139 0.3056 0.3931; neighbours 2 Mn at 1.90–1.95 Å, 4 Li at 1.98–2.34 Å
Volume 206.5 Å³ per formula unit, formation energy -52.31 eV per formula unit

---

### LiMn4O8
Space group Cmc2_1 (No. 36), 52 atoms in the conventional cell
Cell: a = 5.693 Å, b = 9.503 Å, c = 9.279 Å
Li ×4 at 0.0000 0.6280 0.5756; neighbours 6 O at 1.83–2.35 Å
Mn ×8 at 0.7506 0.8809 0.3645; neighbours 6 O at 1.88–1.93 Å
Mn ×4 at 0.0000 0.8813 0.6385; neighbours 6 O at 1.88–1.98 Å
Mn ×4 at 0.0000 0.3595 0.6400; neighbours 6 O at 1.88–1.97 Å
O ×4 at 0.0000 0.7769 0.2860; neighbours 3 Mn at 1.88 Å
O ×4 at 0.0000 0.2763 0.2785; neighbours 3 Mn at 1.91–1.98 Å, 1 Li at 2.09 Å
O ×8 at 0.7425 0.9806 0.7137; neighbours 3 Mn at 1.88–1.92 Å, 1 Li at 2.35 Å
O ×4 at 0.0000 0.4712 0.4617; neighbours 1 Li at 1.83 Å, 3 Mn at 1.89–1.97 Å
O ×4 at 0.0000 0.9799 0.4592; neighbours 3 Mn at 1.91 Å
O ×8 at 0.2404 0.7735 0.5415; neighbours 3 Mn at 1.92 Å, 1 Li at 1.97 Å
Volume 125.5 Å³ per formula unit, formation energy -25.26 eV per formula unit

---

### Li5Mn3O8
Space group P2/m (No. 10), 16 atoms in the conventional cell
Cell: a = 5.121 Å, b = 2.862 Å, c = 9.871 Å, β = 90.03 °
Li ×2 at 0.3662 0.0000 0.3032; neighbours 4 O at 1.90–2.01 Å
Li ×2 at 0.1702 0.5000 0.7107; neighbours 4 O at 1.86–1.93 Å
Li ×1 at 0.5000 0.5000 0.5000; neighbours 6 O at 2.07–2.09 Å
Mn ×1 at 0.0000 0.0000 0.0000; neighbours 6 O at 1.92–2.17 Å
Mn ×1 at 0.0000 0.0000 0.5000; neighbours 6 O at 1.89–1.95 Å
Mn ×1 at 0.5000 0.5000 0.0000; neighbours 6 O at 1.90 Å
O ×2 at 0.6311 0.0000 0.8925; neighbours 3 Mn at 1.90–2.17 Å, 1 Li at 1.93 Å
O ×2 at 0.1497 0.5000 0.3909; neighbours 4 Li at 1.92–2.09 Å, 2 Mn at 1.95 Å
O ×2 at 0.6986 0.0000 0.3890; neighbours 5 Li at 1.86–2.07 Å, 1 Mn at 1.89 Å
O ×2 at 0.1736 0.5000 0.9060; neighbours 3 Mn at 1.91 Å, 1 Li at 1.93 Å
Volume 144.7 Å³ per formula unit, formation energy -33.82 eV per formula unit

---

### LiMn3O6
Space group C2/c (No. 15), 80 atoms in the conventional cell
Cell: a = 8.069 Å, b = 8.244 Å, c = 12.740 Å, β = 108.31 °
Li ×8 at 0.3298 0.8767 0.9146; neighbours 4 O at 1.92–1.96 Å
Mn ×8 at 0.3316 0.9938 0.6665; neighbours 6 O at 1.89–1.94 Å
Mn ×8 at 0.0861 0.7442 0.6661; neighbours 6 O at 1.88–1.94 Å
Mn ×4 at 0.0000 0.0000 0.0000; neighbours 6 O at 1.93–2.12 Å
Mn ×4 at 0.7500 0.7500 0.0000; neighbours 6 O at 1.89–1.92 Å
O ×8 at 0.0763 0.5095 0.6765; neighbours 3 Mn at 1.91–1.94 Å, 1 Li at 1.92 Å
O ×8 at 0.8502 0.7290 0.6740; neighbours 3 Mn at 1.94 Å, 1 Li at 1.96 Å
O ×8 at 0.9051 0.9741 0.8406; neighbours 3 Mn at 1.89–1.94 Å
O ×8 at 0.6831 0.7631 0.8424; neighbours 3 Mn at 1.91 Å
O ×8 at 0.9784 0.7433 0.9888; neighbours 3 Mn at 1.88–2.12 Å, 1 Li at 1.92 Å
O ×8 at 0.2577 0.4825 0.9917; neighbours 3 Mn at 1.92 Å, 1 Li at 1.95 Å
Volume 100.6 Å³ per formula unit, formation energy -19.94 eV per formula unit